# Crystal structures (computed, ±0.05 eV per atom)

LiVH4P4O14
Space group P1 (No. 1), 24 atoms in the conventional cell
Cell: a = 5.234 Å, b = 6.939 Å, c = 7.726 Å, α = 88.15 °, β = 81.38 °, γ = 68.04 °
Li ×1 at 0.9731 0.0747 0.9149; neighbours 4 O at 2.00–2.48 Å
V ×1 at 0.4959 0.5040 0.0067; neighbours 6 O at 1.92–2.07 Å
P ×1 at 0.4331 0.2433 0.6849; neighbours 4 O at 1.48–1.58 Å
P ×1 at 0.9729 0.6522 0.7870; neighbours 4 O at 1.49–1.58 Å
P ×1 at 0.0304 0.3443 0.2207; neighbours 4 O at 1.49–1.58 Å
P ×1 at 0.5709 0.7489 0.3260; neighbours 4 O at 1.49–1.60 Å
H ×1 at 0.1205 0.8073 0.5740; neighbours 1 O at 1.01 Å
H ×1 at 0.3899 0.9486 0.6579; neighbours 1 O at 1.01 Å
H ×1 at 0.6097 0.0434 0.3434; neighbours 1 O at 0.99 Å
H ×1 at 0.8846 0.1820 0.4275; neighbours 1 O at 1.00 Å
O ×1 at 0.5936 0.2791 0.8202; neighbours 1 P at 1.52 Å, 1 V at 2.03 Å, 1 Li at 2.18 Å
O ×1 at 0.5802 0.2067 0.5029; neighbours 1 P at 1.48 Å
O ×1 at 0.1327 0.6910 0.9197; neighbours 1 P at 1.51 Å, 1 V at 2.06 Å, 1 Li at 2.48 Å
O ×1 at 0.3131 0.3410 0.1504; neighbours 1 P at 1.49 Å, 1 V at 1.96 Å
O ×1 at 0.1496 0.4368 0.6881; neighbours 2 P at 1.58 Å
O ×1 at 0.9366 0.8175 0.6431; neighbours 1 H at 1.01 Å, 1 P at 1.55 Å
O ×1 at 0.3218 0.0671 0.7464; neighbours 1 H at 1.01 Å, 1 P at 1.57 Å, 1 Li at 2.06 Å
O ×1 at 0.6674 0.9267 0.2579; neighbours 1 H at 0.99 Å, 1 P at 1.55 Å
O ×1 at 0.0666 0.1759 0.3606; neighbours 1 H at 1.00 Å, 1 P at 1.54 Å
O ×1 at 0.8577 0.5556 0.3250; neighbours 2 P at 1.58–1.60 Å
O ×1 at 0.6901 0.6534 0.8543; neighbours 1 P at 1.49 Å, 1 V at 1.96 Å
O ×1 at 0.8703 0.3151 0.0817; neighbours 1 P at 1.52 Å, 1 Li at 2.00 Å, 1 V at 2.07 Å
O ×1 at 0.4255 0.7846 0.5102; neighbours 1 P at 1.49 Å
O ×1 at 0.4137 0.7007 0.1966; neighbours 1 P at 1.50 Å, 1 V at 1.92 Å
Volume 257.2 Å³ per formula unit, formation energy −52.32 eV per formula unit

---

LiVHP2O8
Space group P2_1 (No. 4), 52 atoms in the conventional cell
Cell: a = 7.648 Å, b = 7.843 Å, c = 9.573 Å, β = 112.00 °
Li ×2 at 0.3943 0.6249 0.5210; neighbours 5 O at 1.89–2.15 Å
Li ×2 at 0.8863 0.8767 0.0294; neighbours 5 O at 1.93–2.13 Å
V ×2 at 0.7681 0.5091 0.5036; neighbours 6 O at 1.74–2.06 Å
V ×2 at 0.7436 0.4922 0.9969; neighbours 6 O at 1.80–2.03 Å
P ×2 at 0.9842 0.1619 0.6870; neighbours 4 O at 1.49–1.59 Å
P ×2 at 0.4920 0.3426 0.6816; neighbours 4 O at 1.52–1.55 Å
P ×2 at 0.9862 0.1555 0.1800; neighbours 4 O at 1.49–1.58 Å
P ×2 at 0.4994 0.3336 0.1882; neighbours 4 O at 1.51–1.55 Å
H ×2 at 0.2674 0.4847 0.7375; neighbours 1 O at 1.02 Å
H ×2 at 0.2756 0.4869 0.2391; neighbours 1 O at 1.02 Å
O ×2 at 0.8064 0.0650 0.6587; neighbours 1 P at 1.49 Å, 1 Li at 1.89 Å
O ×2 at 0.8823 0.6765 0.6543; neighbours 1 P at 1.54 Å, 1 V at 1.90 Å
O ×2 at 0.9425 0.3388 0.6177; neighbours 1 P at 1.52 Å, 1 V at 1.91 Å
O ×2 at 0.1035 0.0648 0.6063; neighbours 1 P at 1.59 Å, 1 V at 1.74 Å
O ×2 at 0.3099 0.4462 0.6536; neighbours 1 H at 1.02 Å, 1 P at 1.55 Å, 1 Li at 2.15 Å
O ×2 at 0.3808 0.8219 0.6447; neighbours 1 P at 1.52 Å, 1 Li at 1.97 Å, 1 V at 2.06 Å
O ×2 at 0.4406 0.1707 0.6039; neighbours 1 P at 1.52 Å, 1 V at 2.00 Å, 1 Li at 2.07 Å
O ×2 at 0.5963 0.4491 0.6022; neighbours 1 P at 1.54 Å, 1 V at 1.94 Å, 1 Li at 2.00 Å
O ×2 at 0.8129 0.0519 0.1529; neighbours 1 P at 1.49 Å, 1 Li at 2.02 Å
O ×2 at 0.8831 0.6744 0.1477; neighbours 1 P at 1.53 Å, 1 Li at 1.95 Å, 1 V at 2.03 Å
O ×2 at 0.9477 0.3293 0.1024; neighbours 1 P at 1.53 Å, 1 V at 1.98 Å, 1 Li at 2.13 Å
O ×2 at 0.1049 0.0523 0.1041; neighbours 1 P at 1.58 Å, 1 V at 1.83 Å, 1 Li at 2.08 Å
O ×2 at 0.3144 0.4334 0.1579; neighbours 1 H at 1.02 Å, 1 P at 1.55 Å, 1 Li at 1.93 Å
O ×2 at 0.3868 0.8228 0.1521; neighbours 1 P at 1.52 Å, 1 V at 1.93 Å
O ×2 at 0.4424 0.1624 0.1139; neighbours 1 P at 1.51 Å, 1 V at 1.95 Å
O ×2 at 0.6118 0.4347 0.1108; neighbours 1 P at 1.55 Å, 1 V at 1.80 Å
Volume 133.1 Å³ per formula unit, formation energy −30.57 eV per formula unit

---

LiVH2PO5
Space group Pca2_1 (No. 29), 80 atoms in the conventional cell
Cell: a = 17.236 Å, b = 4.913 Å, c = 10.016 Å
Li ×4 at 0.0012 0.9503 0.1656; neighbours 4 O at 1.86–2.02 Å
Li ×4 at 0.7524 0.3747 0.4053; neighbours 4 O at 1.85–2.04 Å
V ×4 at 0.1756 0.8859 0.1526; neighbours 6 O at 2.06–2.20 Å
V ×4 at 0.4257 0.7234 0.4143; neighbours 6 O at 2.08–2.20 Å
P ×4 at 0.5861 0.5292 0.2564; neighbours 4 O at 1.53–1.56 Å
P ×4 at 0.8350 0.8633 0.3127; neighbours 4 O at 1.52–1.56 Å
H ×4 at 0.8156 0.3220 0.1222; neighbours 1 O at 0.97 Å
H ×4 at 0.9381 0.9434 0.9365; neighbours 1 O at 0.97 Å
H ×4 at 0.7652 0.5838 0.1385; neighbours 1 O at 1.00 Å
H ×4 at 0.5132 0.2040 0.4350; neighbours 1 O at 1.00 Å
O ×4 at 0.9848 0.0184 0.9756; neighbours 2 H at 0.97–1.00 Å, 1 Li at 1.95 Å, 1 V at 2.20 Å
O ×4 at 0.7670 0.4021 0.0943; neighbours 2 H at 0.97–1.00 Å, 1 Li at 1.93 Å, 1 V at 2.20 Å
O ×4 at 0.5718 0.3662 0.1248; neighbours 1 P at 1.56 Å, 1 Li at 2.02 Å, 2 V at 2.15–2.19 Å
O ×4 at 0.5926 0.8335 0.2273; neighbours 1 P at 1.53 Å, 1 Li at 2.00 Å, 1 V at 2.12 Å
O ×4 at 0.2674 0.1232 0.2146; neighbours 1 P at 1.53 Å, 1 V at 2.06 Å
O ×4 at 0.6594 0.3960 0.3135; neighbours 1 P at 1.53 Å, 1 Li at 1.85 Å, 1 V at 2.14 Å
O ×4 at 0.4069 0.9998 0.2515; neighbours 1 P at 1.54 Å, 1 Li at 1.86 Å, 1 V at 2.15 Å
O ×4 at 0.5185 0.4844 0.3529; neighbours 1 P at 1.53 Å, 1 V at 2.08 Å
O ×4 at 0.8456 0.5661 0.3510; neighbours 1 P at 1.52 Å, 1 Li at 1.94 Å, 1 V at 2.08 Å
O ×4 at 0.8188 0.0376 0.4400; neighbours 1 P at 1.56 Å, 1 Li at 2.04 Å, 2 V at 2.16–2.20 Å
Volume 106.0 Å³ per formula unit, formation energy −20.88 eV per formula unit

---

LiVHP2O8
Space group P2_1 (No. 4), 52 atoms in the conventional cell
Cell: a = 7.645 Å, b = 7.862 Å, c = 9.556 Å, β = 111.93 °
Li ×2 at 0.3889 0.8743 0.7808; neighbours 5 O at 1.94–2.11 Å
Li ×2 at 0.8930 0.6253 0.7755; neighbours 5 O at 1.90–2.09 Å
V ×2 at 0.2619 0.4904 0.7481; neighbours 6 O at 1.75–2.05 Å
V ×2 at 0.7509 0.0113 0.7476; neighbours 6 O at 1.81–2.04 Å
P ×2 at 0.4828 0.1521 0.9334; neighbours 4 O at 1.49–1.57 Å
P ×2 at 0.9923 0.3427 0.9334; neighbours 4 O at 1.51–1.55 Å
P ×2 at 0.5127 0.6640 0.5662; neighbours 4 O at 1.49–1.61 Å
P ×2 at 0.0011 0.8353 0.5638; neighbours 4 O at 1.51–1.55 Å
H ×2 at 0.7659 0.4833 0.9876; neighbours 1 O at 1.02 Å
H ×2 at 0.7759 0.4885 0.4887; neighbours 1 O at 1.02 Å
O ×2 at 0.3134 0.0418 0.9031; neighbours 1 P at 1.49 Å, 1 Li at 1.98 Å
O ×2 at 0.3893 0.6708 0.8993; neighbours 1 P at 1.54 Å, 1 Li at 1.96 Å, 1 V at 2.00 Å
O ×2 at 0.4355 0.3302 0.8680; neighbours 1 P at 1.52 Å, 1 V at 1.88 Å
O ×2 at 0.6034 0.0596 0.8543; neighbours 1 P at 1.57 Å, 1 V at 1.82 Å, 1 Li at 2.11 Å
O ×2 at 0.8117 0.4493 0.9035; neighbours 1 H at 1.02 Å, 1 P at 1.55 Å, 1 Li at 2.09 Å
O ×2 at 0.8883 0.8262 0.8986; neighbours 1 P at 1.53 Å, 1 Li at 1.98 Å, 1 V at 2.04 Å
O ×2 at 0.9391 0.1682 0.8641; neighbours 1 P at 1.51 Å, 1 V at 1.91 Å
O ×2 at 0.0968 0.4475 0.8536; neighbours 1 P at 1.53 Å, 1 V at 1.92 Å, 1 Li at 2.02 Å
O ×2 at 0.3956 0.5561 0.6444; neighbours 1 P at 1.61 Å, 1 V at 1.75 Å
O ×2 at 0.5480 0.8346 0.6481; neighbours 1 P at 1.53 Å, 1 V at 2.04 Å, 1 Li at 2.08 Å
O ×2 at 0.6233 0.1790 0.5974; neighbours 1 P at 1.52 Å, 1 V at 1.93 Å
O ×2 at 0.6936 0.5745 0.5904; neighbours 1 P at 1.49 Å, 1 Li at 1.90 Å
O ×2 at 0.8891 0.9387 0.6411; neighbours 1 P at 1.55 Å, 1 V at 1.81 Å
O ×2 at 0.0571 0.6678 0.6467; neighbours 1 P at 1.51 Å, 1 V at 2.05 Å, 1 Li at 2.09 Å
O ×2 at 0.1202 0.3196 0.6016; neighbours 1 P at 1.51 Å, 1 V at 1.95 Å
O ×2 at 0.1875 0.9312 0.5917; neighbours 1 H at 1.02 Å, 1 P at 1.54 Å, 1 Li at 1.94 Å
Volume 133.2 Å³ per formula unit, formation energy −30.60 eV per formula unit

---

Li4VH8P6O22
Space group P-1 (No. 2), 41 atoms in the conventional cell
Cell: a = 6.874 Å, b = 7.206 Å, c = 8.927 Å, α = 91.72 °, β = 105.59 °, γ = 90.20 °
Li ×2 at 0.8814 0.3723 0.5361; neighbours 4 O at 1.95–2.07 Å
Li ×2 at 0.7724 0.4942 0.2284; neighbours 4 O at 1.91–2.01 Å
V ×1 at 0.0000 0.0000 0.0000; neighbours 6 O at 2.12–2.15 Å
P ×2 at 0.7840 0.0529 0.2834; neighbours 4 O at 1.48–1.61 Å
P ×2 at 0.5387 0.1997 0.8448; neighbours 4 O at 1.48–1.60 Å
P ×2 at 0.3211 0.2350 0.5290; neighbours 4 O at 1.46–1.61 Å
H ×2 at 0.2681 0.2215 0.1994; neighbours 1 O at 0.99 Å
H ×2 at 0.2754 0.2745 0.0303; neighbours 1 O at 0.98 Å
H ×2 at 0.9196 0.3371 0.8274; neighbours 1 O at 0.97 Å
H ×2 at 0.1056 0.4510 0.1849; neighbours 1 O at 0.98 Å
O ×2 at 0.4375 0.9966 0.8272; neighbours 2 P at 1.60 Å
O ×2 at 0.2221 0.0427 0.5585; neighbours 2 P at 1.60 Å
O ×2 at 0.8000 0.2552 0.3188; neighbours 1 P at 1.48 Å, 2 Li at 1.91–2.03 Å
O ×2 at 0.0626 0.0387 0.7825; neighbours 1 P at 1.49 Å, 1 V at 2.12 Å
O ×2 at 0.7547 0.1861 0.9301; neighbours 1 P at 1.48 Å, 1 V at 2.13 Å
O ×2 at 0.1834 0.2413 0.0925; neighbours 2 H at 0.98 Å, 1 V at 2.15 Å
O ×2 at 0.5269 0.2417 0.6672; neighbours 2 P at 1.60 Å
O ×2 at 0.3774 0.2245 0.3823; neighbours 1 P at 1.46 Å
O ×2 at 0.4101 0.3358 0.9004; neighbours 1 P at 1.48 Å, 1 Li at 1.93 Å
O ×2 at 0.0520 0.5582 0.2294; neighbours 2 H at 0.97 Å, 2 Li at 1.97–2.07 Å
O ×2 at 0.1863 0.3872 0.5585; neighbours 1 P at 1.50 Å, 3 Li at 1.95–2.05 Å
Volume 425.7 Å³ per formula unit, formation energy −86.66 eV per formula unit

---

Li3V2H2P4O16
Space group P1 (No. 1), 81 atoms in the conventional cell
Cell: a = 7.764 Å, b = 7.905 Å, c = 13.497 Å, α = 89.78 °, β = 80.41 °, γ = 89.90 °
Li: neighbours 5 O at 1.90–2.33 Å
V: neighbours 6 O at 1.76–2.06 Å
P: neighbours 4 O at 1.50–1.60 Å
H: neighbours 1 O at 1.00–1.04 Å
O: neighbours 1 P at 1.50–1.60 Å, 0 to 2 Li at 1.90–2.33 Å, 0 to 1 V at 1.76–2.06 Å, 0 to 1 H at 1.00–1.04 Å
Volume 272.3 Å³ per formula unit, formation energy −65.49 eV per formula unit

---

LiVHP3O10
Space group P-1 (No. 2), 32 atoms in the conventional cell
Cell: a = 6.398 Å, b = 7.503 Å, c = 7.904 Å, α = 93.79 °, β = 111.59 °, γ = 95.75 °
Li ×2 at 0.9005 0.3398 0.6381; neighbours 5 O at 1.98–2.42 Å
V ×2 at 0.2079 0.3588 0.0253; neighbours 7 O at 2.02–2.18 Å
P ×2 at 0.2496 0.9399 0.1234; neighbours 4 O at 1.48–1.58 Å
P ×2 at 0.5752 0.7015 0.2953; neighbours 4 O at 1.50–1.61 Å
P ×2 at 0.2217 0.7038 0.8203; neighbours 4 O at 1.49–1.61 Å
H ×2 at 0.8485 0.7400 0.5561; neighbours 1 O at 0.99 Å
O ×2 at 0.2432 0.1350 0.1576; neighbours 1 P at 1.48 Å, 1 V at 2.02 Å
O ×2 at 0.3681 0.5640 0.2363; neighbours 1 P at 1.50 Å, 1 V at 2.07 Å, 1 Li at 2.42 Å
O ×2 at 0.4921 0.8939 0.2450; neighbours 2 P at 1.58–1.61 Å
O ×2 at 0.6809 0.7268 0.5064; neighbours 1 H at 0.99 Å, 1 P at 1.54 Å
O ×2 at 0.9225 0.1869 0.8408; neighbours 1 P at 1.50 Å, 1 Li at 2.00 Å, 1 V at 2.11 Å
O ×2 at 0.0563 0.5781 0.8791; neighbours 1 P at 1.56 Å, 2 V at 2.17 Å, 1 Li at 2.37 Å
O ×2 at 0.2261 0.9007 0.9179; neighbours 2 P at 1.58–1.61 Å
O ×2 at 0.5433 0.3396 0.0888; neighbours 1 P at 1.49 Å, 1 V at 2.04 Å
O ×2 at 0.7625 0.6784 0.2276; neighbours 1 P at 1.50 Å, 1 Li at 2.05 Å, 1 V at 2.08 Å
O ×2 at 0.1272 0.7124 0.6181; neighbours 1 P at 1.49 Å, 1 Li at 1.98 Å
Volume 174.4 Å³ per formula unit, formation energy −37.65 eV per formula unit

---

LiVHP2O8
Space group P2_1 (No. 4), 26 atoms in the conventional cell
Cell: a = 4.801 Å, b = 7.853 Å, c = 7.324 Å, β = 104.62 °
Li ×2 at 0.8508 0.3779 0.3971; neighbours 5 O at 1.89–2.14 Å
V ×2 at 0.2678 0.4961 0.7659; neighbours 6 O at 1.72–2.04 Å
P ×2 at 0.8865 0.3387 0.0157; neighbours 4 O at 1.49–1.61 Å
P ×2 at 0.3702 0.1615 0.5039; neighbours 4 O at 1.52–1.55 Å
H ×2 at 0.3011 0.5202 0.2690; neighbours 1 O at 1.01 Å
O ×2 at 0.8900 0.5562 0.5997; neighbours 1 P at 1.53 Å, 1 V at 1.97 Å, 1 Li at 2.01 Å
O ×2 at 0.7854 0.1629 0.0555; neighbours 1 P at 1.52 Å, 1 V at 1.91 Å
O ×2 at 0.9253 0.8271 0.1227; neighbours 1 P at 1.52 Å, 1 V at 1.91 Å
O ×2 at 0.0062 0.4355 0.1929; neighbours 1 P at 1.49 Å, 1 Li at 1.89 Å
O ×2 at 0.2710 0.3342 0.5565; neighbours 1 P at 1.52 Å, 1 V at 2.00 Å, 1 Li at 2.09 Å
O ×2 at 0.4114 0.6798 0.6150; neighbours 1 P at 1.53 Å, 1 Li at 1.99 Å, 1 V at 2.04 Å
O ×2 at 0.4923 0.0578 0.6866; neighbours 1 H at 1.01 Å, 1 P at 1.55 Å, 1 Li at 2.14 Å
O ×2 at 0.3951 0.9370 0.1032; neighbours 1 P at 1.61 Å, 1 V at 1.72 Å
Volume 133.6 Å³ per formula unit, formation energy −30.65 eV per formula unit